Polymorphs of Na4XeO12 (computed, machine-learned potential, ±7 meV/atom)

A) Pbca, 275.9 Å³ per formula unit, relative energy 122 meV/atom; a = 7.348 Å, b = 14.582 Å, c = 10.301 Å
   Na: 6 to 7 O at 2.25–2.99 Å
   Xe: 2 O at 2.11 Å
   O: 0 to 2 O at 1.21–1.35 Å, 1 to 3 Na at 2.25–2.99 Å, 0 to 1 Xe at 2.11 Å

B) P1, 328.7 Å³ per formula unit, relative energy 115 meV/atom; a = 7.673 Å, b = 8.914 Å, c = 19.220 Å, α = 90.0 °, β = 90.1 °, γ = 90.0 °
   Na: 6 to 8 O at 2.25–3.04 Å
   Xe: 2 O at 2.09 Å
   O: 0 to 2 O at 1.21–1.35 Å, 0 to 5 Na at 2.25–3.04 Å, 0 to 1 Xe at 2.09 Å

C) P2_12_12_1, 271.3 Å³ per formula unit, relative energy 0 meV/atom; a = 7.423 Å, b = 9.614 Å, c = 15.205 Å
   Na: 6 to 8 O at 2.27–3.04 Å
   O: 1 O at 1.22–1.34 Å, 1 to 4 Na at 2.27–3.04 Å


Crystal structure (±0.7 kcal/mol per atom)

### Xe2OsO3F14
Space group Pnma (No. 62), 80 atoms in the conventional cell
Cell: a = 9.178 Å, b = 15.140 Å, c = 8.084 Å
Os ×4 at 0.7038 0.2500 0.0900
Xe ×8 at 0.7469 0.3904 0.4907
O ×4 at 0.8291 0.2500 0.9362
O ×8 at 0.5956 0.3369 0.0397
F ×8 at 0.6075 0.4289 0.3368
F ×4 at 0.6216 0.2500 0.3179
F ×8 at 0.6792 0.4923 0.5856
F ×8 at 0.5955 0.3457 0.6190
F ×4 at 0.8297 0.2500 0.5434
F ×8 at 0.8797 0.4726 0.4053
F ×8 at 0.8586 0.3959 0.6825
F ×8 at 0.8313 0.3336 0.2145
Volume 280.8 Å³ per formula unit, formation energy -324 kcal/mol


Polymorphs of XeSb2F14 (±3 kcal/mol)

a) P1, 314.6 Å³ per formula unit, energy above the lowest 267.4 kcal/mol
   Sb: 3 F at 1.89–1.95 Å
   Xe: 2 F at 2.00 Å
   F: 0 to 1 Sb at 1.89–1.95 Å, 0 to 1 Xe at 2.00 Å

b) P-1, 254.8 Å³ per formula unit, energy above the lowest 0.0 kcal/mol
   Sb: 6 F at 1.84–2.03 Å
   Xe: 3 F at 1.84–1.89 Å
   F: 0 to 2 Sb at 1.84–2.03 Å, 0 to 1 Xe at 1.84–1.89 Å

c) P-1, 254.2 Å³ per formula unit, energy above the lowest 0.0 kcal/mol
   Sb: 6 F at 1.84–2.03 Å
   Xe: 3 F at 1.84–1.89 Å
   F: 0 to 2 Sb at 1.84–2.03 Å, 0 to 1 Xe at 1.84–1.89 Å